Crystal structures (calculated, ±0.7 kcal/mol per atom)

Li5TiSi2O8
Space group C2 (No. 5), 32 atoms in the conventional cell
Cell: a = 7.310 Å, b = 7.511 Å, c = 6.137 Å, β = 92.12 °
Li ×4 at 0.1808 0.9854 0.2720
Li ×2 at 0.5000 0.2010 0.0000
Li ×2 at 0.5000 0.8274 0.5000
Li ×2 at 0.5000 0.1795 0.5000
Ti ×2 at 0.5000 0.8251 0.0000
Si ×4 at 0.1770 0.9939 0.7494
O ×4 at 0.3029 0.9976 0.9829
O ×4 at 0.3083 0.9979 0.5468
O ×4 at 0.4526 0.6763 0.2435
O ×4 at 0.4661 0.3324 0.2502
Volume 168.3 Å³ per formula unit, formation energy -1033 kcal/mol

LiTiSiO4
Space group Pnma (No. 62), 28 atoms in the conventional cell
Cell: a = 10.296 Å, b = 5.837 Å, c = 4.710 Å
Li ×4 at 0.5000 0.0000 0.5000
Ti ×4 at 0.7756 0.7500 0.5091
Si ×4 at 0.5927 0.7500 0.0592
O ×4 at 0.4486 0.7500 0.1939
O ×4 at 0.5983 0.7500 0.7201
O ×8 at 0.1722 0.9637 0.2889
Volume 70.8 Å³ per formula unit, formation energy -490 kcal/mol

LiTiSi2O6
Space group Pbca (No. 61), 80 atoms in the conventional cell
Cell: a = 5.276 Å, b = 18.051 Å, c = 8.780 Å
Li ×8 at 0.1082 0.3758 0.0048
Ti ×8 at 0.1119 0.3745 0.6516
Si ×8 at 0.2288 0.4745 0.3373
Si ×8 at 0.9435 0.2757 0.3380
O ×8 at 0.9478 0.4480 0.2821
O ×8 at 0.2752 0.4345 0.8311
O ×8 at 0.2910 0.4369 0.4970
O ×8 at 0.9468 0.3144 0.8359
O ×8 at 0.4511 0.3112 0.9952
O ×8 at 0.1754 0.3051 0.2324
Volume 104.5 Å³ per formula unit, formation energy -713 kcal/mol

Li4Ti2Si4O13
Space group Pna2_1 (No. 33), 92 atoms in the conventional cell
Cell: a = 13.606 Å, b = 4.984 Å, c = 14.094 Å
Li ×4 at 0.5359 0.6642 0.7746
Li ×4 at 0.6136 0.1697 0.0719
Li ×4 at 0.6320 0.1475 0.8871
Li ×4 at 0.7091 0.7454 0.1609
Ti ×4 at 0.5823 0.8512 0.3743
Ti ×4 at 0.6698 0.6754 0.5795
Si ×4 at 0.5202 0.6623 0.0009
Si ×4 at 0.5616 0.1793 0.6833
Si ×4 at 0.6894 0.3483 0.2718
Si ×4 at 0.7248 0.6732 0.9538
O ×4 at 0.5239 0.9446 0.9473
O ×4 at 0.5364 0.2647 0.7913
O ×4 at 0.5319 0.7196 0.1151
O ×4 at 0.5685 0.5415 0.4791
O ×4 at 0.5738 0.8615 0.6635
O ×4 at 0.5916 0.1867 0.2967
O ×4 at 0.6228 0.4948 0.9739
O ×4 at 0.6583 0.3396 0.6533
O ×4 at 0.6770 0.6658 0.2937
O ×4 at 0.6856 0.9732 0.4746
O ×4 at 0.7175 0.7515 0.8409
O ×4 at 0.7153 0.3172 0.1603
O ×4 at 0.7177 0.9440 0.0153
Volume 239.0 Å³ per formula unit, formation energy -1581 kcal/mol

LiTiSi4O10
Space group Pnc2 (No. 30), 32 atoms in the conventional cell
Cell: a = 4.774 Å, b = 7.137 Å, c = 10.993 Å
Li ×2 at 0.5000 0.0000 0.2722
Ti ×2 at 0.0000 0.0000 0.3988
Si ×4 at 0.0295 0.7132 0.1729
Si ×4 at 0.4691 0.2135 0.0104
O ×2 at 0.0000 0.5000 0.2188
O ×4 at 0.7191 0.7909 0.1344
O ×4 at 0.1758 0.8436 0.2694
O ×4 at 0.3223 0.1566 0.4127
O ×4 at 0.7831 0.2996 0.0444
O ×2 at 0.5000 0.0000 0.9653
Volume 187.3 Å³ per formula unit, formation energy -1136 kcal/mol

LiTiSi2O6
Space group P-1 (No. 2), 20 atoms in the conventional cell
Cell: a = 5.313 Å, b = 6.456 Å, c = 6.567 Å, α = 84.53 °, β = 75.32 °, γ = 75.61 °
Li ×2 at 0.2386 0.7477 0.2565
Ti ×2 at 0.7448 0.8999 0.0949
Si ×2 at 0.7749 0.7903 0.6091
Si ×2 at 0.7273 0.3847 0.2107
O ×2 at 0.4420 0.3569 0.3589
O ×2 at 0.0545 0.6406 0.6502
O ×2 at 0.8439 0.8794 0.3724
O ×2 at 0.6696 0.6239 0.1120
O ×2 at 0.1615 0.8003 0.9650
O ×2 at 0.3439 0.0325 0.2082
Volume 105.5 Å³ per formula unit, formation energy -713 kcal/mol